# Mixtures of solids and their lowest-energy products at 0 K (computed, from a machine-learned potential)

3 MnO2 + 4 La -> 3 Mn + 2 La2O3   -476 ± 6 kcal/mol
NiS + 2 K -> Ni + K2S   -65 ± 3 kcal/mol
SnTe + 2 K -> Sn + K2Te   -68 ± 4 kcal/mol
2 CeS2 + Ga -> Ce2S3 + GaS   -29 ± 6 kcal/mol
10 Rh2O3 + 10 U -> 18 Rh + 3 U3O8 + Rh2UO6   -2021 ± 18 kcal/mol
MgBr2 + Bi: no products of lower energy found
2 PI3 + 2 Hg2I2 -> P + 4 HgI2 + PI2   -40 ± 7 kcal/mol
12 GeF2 + 6 Sn -> 9 Ge + Ge3F8 + 2 Sn3F8   -95 ± 18 kcal/mol


MnO2 + IrO2: no products of lower energy found
DyN + EuN: no products of lower energy found
PrI3 + AsI3: no products of lower energy found
UCl6 + FeCl2 → FeCl3 + UCl5   -0.35 ± 0.07 eV
Tb2Te3 + Mg → MgTe + 2 TbTe   -0.23 ± 0.2 eV
2 Cs2S + Lu → 3 Cs + CsLuS2   -1.05 ± 0.2 eV


# Isostructural JMn2O5, J = La, Tb, Er and Tm, Pbam (No. 55) (±3 kJ/mol per atom)

compound  a (Å)  b (Å)  c (Å)  volume per formula unit (Å³)  J–O distance (Å)  formation energy from the elements (kJ/mol)
LaMn2O5   7.643  8.690  5.710  94.8                          2.41              -2030
TbMn2O5   7.269  8.498  5.665  87.5                          2.33              -2059
ErMn2O5   7.202  8.441  5.650  85.9                          2.31              -2069
TmMn2O5   7.177  8.422  5.646  85.3                          2.30              -2064


# Median bond lengths in relaxed crystals

- Mn(III)–O: neighbours 4, average length, median 1.90 Å, average length, middle 80% 1.87–2.01 Å, crystals 62, example Na5MnO4
- Mn(III)–O: neighbours 5, average length, median 1.96 Å, average length, middle 80% 1.93–2.01 Å, crystals 77, example LuMnO3
- Mn(III)–O: neighbours 6, average length, median 2.01 Å, average length, middle 80% 1.92–2.06 Å, crystals 121, example ZnMn2O4


# Mixtures of solids and their lowest-energy products at 0 K

3 MnO + 2 Ho ⟶ 3 Mn + Ho2O3
Formation energies (kcal/mol): MnO -94; Ho 0; Mn 0; Ho2O3 -451.
ΔE = 3×(0) + 1×(-451) − 3×(-94) − 2×(0) = -169 ± 4 kcal/mol

CrCl3 + AuCl3: no products of lower energy found


# Solid-state reactions, energies at 0 K

MnO2 + 2 N2O5 → MnN4O12   13 ± 13 kcal/mol
XeF6 + 2 SbF3 → XeSb2F12   -169 ± 3 kcal/mol